Relaxed crystal structures (computed, ±1.2 kcal/mol per atom)

### Pb3Os2N4
Space group P2_1/c (No. 14), 36 atoms in the conventional cell
Cell: a = 6.270 Å, b = 10.368 Å, c = 11.730 Å, β = 120.97 °
Os ×4; neighbours 4 N at 1.88–2.04 Å, 2 Os at 2.59 Å
Os ×4; neighbours 4 N at 1.90–2.01 Å, 2 Os at 2.59 Å
Pb ×4; neighbours 2 N at 2.33–2.42 Å
Pb ×4; neighbours 2 N at 2.34–2.54 Å
Pb ×4; neighbours 3 N at 2.44–2.64 Å
N ×4; neighbours 2 Os at 1.92–1.99 Å, 2 Pb at 2.44–2.47 Å
N ×4; neighbours 2 Os at 1.88–1.90 Å, 1 Pb at 2.64 Å
N ×4; neighbours 2 Os at 1.92–2.00 Å, 2 Pb at 2.42–2.54 Å
N ×4; neighbours 2 Os at 2.01–2.04 Å, 2 Pb at 2.33 Å
Volume 163.5 Å³ per formula unit, formation energy 161 kcal/mol

---

### Sr5Nb4O15
Space group P-3m1 (No. 164), 24 atoms in the conventional cell
Cell: a = 5.634 Å, c = 11.436 Å
Sr ×2; neighbours 12 O at 2.56–2.97 Å
Sr ×2; neighbours 12 O at 2.54–3.22 Å
Sr ×1; neighbours 12 O at 2.74–2.82 Å
Nb ×2; neighbours 6 O at 1.84–2.18 Å
Nb ×2; neighbours 6 O at 1.92–2.03 Å
O ×6; neighbours 1 Nb at 1.84 Å, 4 Sr at 2.54–2.86 Å
O ×6; neighbours 2 Nb at 1.92–2.18 Å, 4 Sr at 2.74–3.22 Å
O ×3; neighbours 2 Nb at 2.03 Å, 4 Sr at 2.82–2.97 Å
Volume 314.4 Å³ per formula unit, formation energy -1782 kcal/mol

---

### Mo2TeSe2S
Space group P3m1 (No. 156), 12 atoms in the conventional cell
Cell: a = 3.299 Å, c = 34.337 Å
Te ×1; neighbours 3 Mo at 2.68 Å, 6 Te at 3.30 Å
Te ×1; neighbours 3 Mo at 2.68 Å, 6 Te at 3.30 Å
Mo ×1; neighbours 6 Se at 2.52 Å
Mo ×1; neighbours 6 S at 2.43 Å
Mo ×1; neighbours 6 Se at 2.52 Å
Mo ×1; neighbours 6 Te at 2.68 Å, 6 Mo at 3.30 Å
Se ×1; neighbours 3 Mo at 2.52 Å
Se ×1; neighbours 3 Mo at 2.52 Å
Se ×1; neighbours 3 Mo at 2.53 Å
Se ×1; neighbours 3 Mo at 2.52 Å
S ×1; neighbours 3 Mo at 2.43 Å
S ×1; neighbours 3 Mo at 2.44 Å
Volume 161.8 Å³ per formula unit, formation energy -89 kcal/mol

---

### Ag2MoTe4O12
Space group C2/c (No. 15), 76 atoms in the conventional cell
Cell: a = 17.510 Å, b = 5.768 Å, c = 11.332 Å, β = 104.44 °
Ag ×8; neighbours 7 O at 2.38–2.75 Å
Te ×8; neighbours 5 O at 1.86–2.43 Å
Te ×8; neighbours 3 O at 1.84–1.93 Å
Mo ×4; neighbours 6 O at 1.73–2.17 Å
O ×8; neighbours 1 Te at 1.84 Å, 1 Mo at 2.17 Å
O ×8; neighbours 1 Mo at 1.95 Å, 1 Te at 1.96 Å, 1 Ag at 2.38 Å
O ×8; neighbours 2 Te at 1.86–2.43 Å, 2 Ag at 2.57–2.67 Å
O ×8; neighbours 1 Mo at 1.73 Å
O ×8; neighbours 2 Te at 1.93–2.02 Å, 2 Ag at 2.67–2.75 Å
O ×8; neighbours 2 Te at 1.87–2.28 Å, 2 Ag at 2.40–2.47 Å
Volume 277.1 Å³ per formula unit, formation energy -521 kcal/mol

---

### Nd2Ta6O19
Space group P2_1/m (No. 11), 54 atoms in the conventional cell
Cell: a = 6.148 Å, b = 20.194 Å, c = 6.213 Å, β = 116.41 °
Nd ×4; neighbours 7 O at 2.28–2.57 Å
Ta ×4; neighbours 7 O at 1.91–2.28 Å
Ta ×4; neighbours 7 O at 1.90–2.31 Å
Ta ×4; neighbours 6 O at 1.89–2.13 Å
O ×2; neighbours 2 Ta at 1.91 Å
O ×2; neighbours 2 Ta at 1.90 Å
O ×2; neighbours 2 Ta at 2.13 Å
O ×4; neighbours 3 Ta at 2.06–2.12 Å, 1 Nd at 2.57 Å
O ×4; neighbours 3 Ta at 1.97–2.13 Å
O ×4; neighbours 3 Ta at 1.95–2.28 Å
O ×4; neighbours 3 Ta at 1.91–2.31 Å
O ×4; neighbours 2 Ta at 1.91–1.92 Å
O ×4; neighbours 1 Ta at 1.96 Å, 2 Nd at 2.28–2.30 Å
O ×4; neighbours 1 Ta at 1.96 Å, 2 Nd at 2.28 Å
O ×4; neighbours 1 Ta at 1.89 Å, 2 Nd at 2.34–2.36 Å
Volume 345.4 Å³ per formula unit, formation energy -1900 kcal/mol

---

### MnAlGe
Space group P4/nmm (No. 129), 6 atoms in the conventional cell
Cell: a = 3.872 Å, c = 5.930 Å
Mn ×2; neighbours 4 Ge at 2.55 Å, 4 Al at 2.63 Å, 4 Mn at 2.74 Å
Al ×2; neighbours 5 Ge at 2.50–2.74 Å, 4 Mn at 2.63 Å
Ge ×2; neighbours 5 Al at 2.50–2.74 Å, 4 Mn at 2.55 Å
Volume 44.5 Å³ per formula unit, formation energy -15 kcal/mol


Relaxed crystal structures (±3 kJ/mol per atom)

NaAl2PS2O12
Space group Cc (No. 9), 216 atoms in the conventional cell
Cell: a = 14.185 Å, b = 8.188 Å, c = 21.300 Å, β = 90.01 °
Na ×4 at 0.4906 0.5163 0.5020; neighbours 6 O at 2.31–2.60 Å
Na ×4 at 0.1542 0.5013 0.8315; neighbours 6 O at 2.31–2.56 Å
Na ×4 at 0.3382 0.0184 0.1663; neighbours 6 O at 2.30–2.57 Å
Al ×4 at 0.0014 0.9954 0.3558; neighbours 6 O at 1.80–1.94 Å
Al ×4 at 0.4954 0.5045 0.6480; neighbours 6 O at 1.77–1.95 Å
Al ×4 at 0.1650 0.4981 0.6856; neighbours 6 O at 1.78–1.94 Å
Al ×4 at 0.1683 0.5022 0.9776; neighbours 6 O at 1.79–1.95 Å
Al ×4 at 0.3365 0.0162 0.0208; neighbours 6 O at 1.77–1.95 Å
Al ×4 at 0.3411 0.9999 0.3123; neighbours 6 O at 1.77–1.98 Å
P ×4 at 0.0013 0.7118 0.2501; neighbours 4 O at 1.52 Å
P ×4 at 0.3082 0.6379 0.5830; neighbours 4 O at 1.52 Å
P ×4 at 0.4804 0.1492 0.9170; neighbours 4 O at 1.51 Å
S ×4 at 0.3555 0.6427 0.2516; neighbours 4 O at 1.46 Å
S ×4 at 0.1442 0.1412 0.2501; neighbours 4 O at 1.46 Å
S ×4 at 0.1677 0.2073 0.5826; neighbours 4 O at 1.46 Å
S ×4 at 0.0228 0.6436 0.5831; neighbours 4 O at 1.46 Å
S ×4 at 0.3333 0.7162 0.9158; neighbours 4 O at 1.45 Å
S ×4 at 0.1902 0.1458 0.9168; neighbours 4 O at 1.45 Å
O ×4 at 0.0115 0.8120 0.3098; neighbours 1 P at 1.52 Å, 1 Al at 1.80 Å
O ×4 at 0.3987 0.5815 0.3090; neighbours 1 S at 1.46 Å, 1 Al at 1.90 Å
O ×4 at 0.0924 0.1087 0.3079; neighbours 1 S at 1.46 Å, 1 Al at 1.89 Å
O ×4 at 0.4778 0.6832 0.6936; neighbours 1 P at 1.52 Å, 1 Al at 1.77 Å
O ×4 at 0.1045 0.9426 0.6957; neighbours 1 S at 1.46 Å, 1 Al at 1.92 Å
O ×4 at 0.4202 0.3643 0.6981; neighbours 1 S at 1.46 Å, 1 Al at 1.90 Å
O ×4 at 0.1881 0.3062 0.6379; neighbours 1 S at 1.46 Å, 1 Al at 1.90 Å
O ×4 at 0.0570 0.5503 0.6372; neighbours 1 S at 1.46 Å, 1 Al at 1.89 Å
O ×4 at 0.2410 0.6198 0.6380; neighbours 1 P at 1.52 Å, 1 Al at 1.78 Å
O ×4 at 0.1554 0.6954 0.0258; neighbours 1 S at 1.46 Å, 1 Al at 1.89 Å
O ×4 at 0.2663 0.4279 0.0224; neighbours 1 P at 1.52 Å, 1 Al at 1.79 Å
O ×4 at 0.0771 0.3875 0.0263; neighbours 1 S at 1.46 Å, 1 Al at 1.91 Å
O ×4 at 0.3404 0.8215 0.9705; neighbours 1 S at 1.45 Å, 1 Al at 1.92 Å
O ×4 at 0.2309 0.0848 0.9751; neighbours 1 S at 1.46 Å, 1 Al at 1.87 Å
O ×4 at 0.4228 0.1203 0.9758; neighbours 1 P at 1.51 Å, 1 Al at 1.77 Å
O ×4 at 0.3255 0.1943 0.3570; neighbours 1 S at 1.46 Å, 1 Al at 1.87 Å
O ×4 at 0.4336 0.9190 0.3588; neighbours 1 P at 1.51 Å, 1 Al at 1.77 Å
O ×4 at 0.2429 0.9029 0.3614; neighbours 1 S at 1.45 Å, 1 Al at 1.92 Å
O ×4 at 0.4172 0.3879 0.4148; neighbours 1 S at 1.46 Å, 1 Al at 1.94 Å, 1 Na at 2.37 Å
O ×4 at 0.4932 0.6669 0.4104; neighbours 1 P at 1.52 Å, 1 Al at 1.83 Å, 1 Na at 2.31 Å
O ×4 at 0.0945 0.9199 0.4142; neighbours 1 S at 1.46 Å, 1 Al at 1.92 Å, 1 Na at 2.51 Å
O ×4 at 0.0796 0.1156 0.5902; neighbours 1 S at 1.47 Å, 1 Al at 1.94 Å, 1 Na at 2.41 Å
O ×4 at 0.0275 0.8195 0.5945; neighbours 1 S at 1.46 Å, 1 Al at 1.95 Å, 1 Na at 2.60 Å
O ×4 at 0.4002 0.5434 0.5929; neighbours 1 P at 1.53 Å, 1 Al at 1.82 Å, 1 Na at 2.33 Å
O ×4 at 0.0942 0.3803 0.7410; neighbours 1 P at 1.53 Å, 1 Al at 1.83 Å, 1 Na at 2.33 Å
O ×4 at 0.1412 0.6808 0.7416; neighbours 1 S at 1.47 Å, 1 Al at 1.94 Å, 1 Na at 2.42 Å
O ×4 at 0.2705 0.4547 0.7413; neighbours 1 S at 1.46 Å, 1 Al at 1.94 Å, 1 Na at 2.56 Å
O ×4 at 0.2488 0.6145 0.9195; neighbours 1 S at 1.46 Å, 1 Al at 1.92 Å, 1 Na at 2.48 Å
O ×4 at 0.1864 0.3245 0.9178; neighbours 1 S at 1.46 Å, 1 Al at 1.95 Å, 1 Na at 2.38 Å
O ×4 at 0.0761 0.5662 0.9233; neighbours 1 P at 1.52 Å, 1 Al at 1.82 Å, 1 Na at 2.31 Å
O ×4 at 0.2466 0.9059 0.0760; neighbours 1 S at 1.46 Å, 1 Al at 1.95 Å, 1 Na at 2.50 Å
O ×4 at 0.3293 0.1796 0.0781; neighbours 1 P at 1.53 Å, 1 Al at 1.81 Å, 1 Na at 2.30 Å
O ×4 at 0.4241 0.9045 0.0749; neighbours 1 S at 1.47 Å, 1 Al at 1.93 Å, 1 Na at 2.48 Å
O ×4 at 0.4208 0.0888 0.2554; neighbours 1 P at 1.53 Å, 1 Al at 1.81 Å, 1 Na at 2.30 Å
O ×4 at 0.3286 0.8147 0.2580; neighbours 1 S at 1.47 Å, 1 Al at 1.92 Å, 1 Na at 2.57 Å
O ×4 at 0.2419 0.0862 0.2559; neighbours 1 S at 1.46 Å, 1 Al at 1.98 Å, 1 Na at 2.41 Å
Volume 206.2 Å³ per formula unit, formation energy -4213 kJ/mol

---

MgMn5O8
Space group I-4m2 (No. 119), 28 atoms in the conventional cell
Cell: a = 5.743 Å, c = 9.283 Å
Mg ×2 at 0.5000 0.0000 0.2500; neighbours 4 O at 1.98 Å
Mn ×8 at 0.2512 0.5000 0.1255; neighbours 6 O at 1.93–2.28 Å
Mn ×2 at 0.5000 0.5000 0.5000; neighbours 4 O at 2.02 Å
O ×8 at 0.2260 0.0000 0.3803; neighbours 3 Mn at 1.93–2.28 Å, 1 Mg at 1.98 Å
O ×8 at 0.2222 0.5000 0.3663; neighbours 4 Mn at 1.93–2.24 Å
Volume 153.1 Å³ per formula unit, formation energy -3019 kJ/mol

---

Cr2O3
Space group P1 (No. 1), 80 atoms in the conventional cell
Cell: a = 8.641 Å, b = 9.386 Å, c = 10.236 Å, α = 90.16 °, β = 94.58 °, γ = 90.30 °
Cr: neighbours 4 to 6 O at 1.82–2.45 Å, 0 to 1 Cr at 2.48 Å
O: neighbours 3 to 5 Cr at 1.82–2.45 Å
Volume 51.7 Å³ per formula unit, formation energy -971 kJ/mol